# Crystal structures (calculated, machine-learned potential, ±1.2 kcal/mol per atom)

FeZrCl6
Space group P-31c (No. 163), 16 atoms in the conventional cell
Cell: a = 6.261 Å, c = 11.684 Å
Zr ×2 at 0.3333 0.6667 0.2500; neighbours 6 Cl at 2.46 Å
Fe ×2 at 0.0000 0.0000 0.2500; neighbours 6 Cl at 2.48 Å
Cl ×12 at 0.6654 0.9801 0.1295; neighbours 1 Zr at 2.46 Å, 1 Fe at 2.48 Å
Volume 198.3 Å³ per formula unit, formation energy -320 kcal/mol
Same arrangement of atoms: FeHfCl6

---

PtH9C3PCl2
Space group P2_1/c (No. 14), 64 atoms in the conventional cell
Cell: a = 6.430 Å, b = 10.634 Å, c = 11.595 Å, β = 106.79 °
P ×4 at 0.7951 0.6600 0.2052; neighbours 3 C at 1.80 Å, 1 Pt at 2.21 Å
H ×4 at 0.8883 0.8779 0.2121; neighbours 1 C at 1.09 Å
H ×4 at 0.6436 0.8458 0.0961; neighbours 1 C at 1.09 Å
H ×4 at 0.6408 0.8523 0.2488; neighbours 1 C at 1.09 Å
H ×4 at 0.5588 0.4820 0.1553; neighbours 1 C at 1.09 Å
H ×4 at 0.4480 0.6021 0.2275; neighbours 1 C at 1.09 Å
H ×4 at 0.4416 0.6198 0.0734; neighbours 1 C at 1.09 Å
H ×4 at 0.0709 0.6705 0.1036; neighbours 1 C at 1.09 Å
H ×4 at 0.9427 0.5200 0.0879; neighbours 1 C at 1.09 Å
H ×4 at 0.8081 0.6506 0.0007; neighbours 1 C at 1.09 Å
Pt ×4 at 0.0046 0.6075 0.3853; neighbours 1 P at 2.21 Å, 3 Cl at 2.29–2.42 Å
C ×4 at 0.7364 0.8254 0.1890; neighbours 3 H at 1.09 Å, 1 P at 1.80 Å
C ×4 at 0.5343 0.5830 0.1611; neighbours 3 H at 1.09 Å, 1 P at 1.80 Å
C ×4 at 0.9166 0.6213 0.0877; neighbours 3 H at 1.09 Å, 1 P at 1.80 Å
Cl ×4 at 0.7681 0.4572 0.4181; neighbours 2 Pt at 2.31–2.42 Å
Cl ×4 at 0.2565 0.7523 0.3665; neighbours 1 Pt at 2.29 Å
Volume 189.8 Å³ per formula unit, formation energy -129 kcal/mol

---

Li2MnPO4F
Space group P2_1/c (No. 14), 72 atoms in the conventional cell
Cell: a = 13.200 Å, b = 5.077 Å, c = 12.713 Å, β = 118.53 °
Li ×4 at 0.8779 0.7968 0.6863; neighbours 2 F at 1.92–2.03 Å, 3 O at 1.95–2.19 Å
Li ×4 at 0.1066 0.7470 0.6887; neighbours 1 F at 1.92 Å, 3 O at 1.96–2.02 Å
Li ×4 at 0.3625 0.7030 0.6870; neighbours 3 O at 1.97–2.13 Å, 2 F at 2.01–2.16 Å
Li ×4 at 0.4055 0.2707 0.5932; neighbours 3 O at 1.92–2.04 Å, 1 F at 1.97 Å
Mn ×4 at 0.9213 0.2722 0.5843; neighbours 4 O at 2.09–2.15 Å, 2 F at 2.19–2.40 Å
Mn ×4 at 0.4294 0.2117 0.8382; neighbours 4 O at 2.07–2.18 Å, 2 F at 2.20–2.23 Å
P ×4 at 0.6648 0.1926 0.5768; neighbours 4 O at 1.53 Å
P ×4 at 0.1695 0.2346 0.5877; neighbours 4 O at 1.53–1.55 Å
O ×4 at 0.6233 0.9046 0.5524; neighbours 1 P at 1.54 Å, 1 Li at 1.92 Å, 1 Mn at 2.07 Å
O ×4 at 0.8735 0.6652 0.5402; neighbours 1 P at 1.53 Å, 1 Li at 1.95 Å, 1 Mn at 2.09 Å
O ×4 at 0.7972 0.1857 0.6376; neighbours 1 P at 1.54 Å, 2 Li at 1.98–2.19 Å, 1 Mn at 2.10 Å
O ×4 at 0.1536 0.9320 0.5834; neighbours 1 P at 1.55 Å, 1 Li at 1.96 Å, 1 Mn at 2.14 Å
O ×4 at 0.0990 0.3650 0.6415; neighbours 1 P at 1.54 Å, 2 Li at 2.02–2.09 Å, 1 Mn at 2.15 Å
O ×4 at 0.2965 0.3119 0.6638; neighbours 1 P at 1.53 Å, 2 Li at 2.04–2.13 Å, 1 Mn at 2.13 Å
O ×4 at 0.3866 0.6538 0.5419; neighbours 1 P at 1.54 Å, 2 Li at 2.03 Å, 1 Mn at 2.18 Å
O ×4 at 0.3740 0.8224 0.8394; neighbours 1 P at 1.53 Å, 1 Li at 1.97 Å, 1 Mn at 2.11 Å
F ×4 at 0.0171 0.9884 0.7273; neighbours 3 Li at 1.92–2.03 Å, 2 Mn at 2.19–2.40 Å
F ×4 at 0.4877 0.0103 0.7209; neighbours 3 Li at 1.97–2.16 Å, 2 Mn at 2.20–2.23 Å
Volume 93.6 Å³ per formula unit, formation energy -561 kcal/mol

---

Hg2Cr2O9
Space group C2/c (No. 15), 52 atoms in the conventional cell
Cell: a = 11.839 Å, b = 5.145 Å, c = 13.147 Å, β = 107.62 °
Cr ×8 at 0.3528 0.8055 0.4025; neighbours 4 O at 1.60–1.72 Å
Hg ×8 at 0.6299 0.7354 0.3776; neighbours 6 O at 2.05–2.69 Å
O ×8 at 0.4536 0.8323 0.3326; neighbours 1 Cr at 1.72 Å, 2 Hg at 2.05–2.69 Å
O ×8 at 0.2448 0.6290 0.3346; neighbours 1 Cr at 1.60 Å, 1 Hg at 2.60 Å
O ×8 at 0.3026 0.1068 0.4257; neighbours 1 Cr at 1.72 Å, 2 Hg at 2.06–2.60 Å
O ×8 at 0.4135 0.6744 0.5166; neighbours 1 Cr at 1.60 Å, 1 Hg at 2.66 Å
O ×4 at 0.5000 0.3252 0.2500
Volume 190.8 Å³ per formula unit, formation energy -281 kcal/mol

---

PrSmIn2
Space group Fm-3m (No. 225), 16 atoms in the conventional cell
Cell: a = 7.625 Å
Pr ×4 at 0.0000 0.0000 0.0000; neighbours 8 In at 3.30 Å, 6 Sm at 3.81 Å
Sm ×4 at 0.0000 0.0000 0.5000; neighbours 8 In at 3.30 Å, 6 Pr at 3.81 Å
In ×8 at 0.7500 0.7500 0.7500; neighbours 4 Sm at 3.30 Å, 4 Pr at 3.30 Å
Volume 110.8 Å³ per formula unit, formation energy -57 kcal/mol
Same arrangement of atoms: CaMgCd2

---

Na2Y4Ti4Si3S9O48
Space group P1 (No. 1), 210 atoms in the conventional cell
Cell: a = 8.684 Å, b = 14.934 Å, c = 23.068 Å, α = 90.44 °, β = 90.23 °, γ = 90.10 °
Na: neighbours 5 to 6 O at 2.22–2.99 Å
Y: neighbours 6 to 7 O at 2.05–2.99 Å
Ti: neighbours 6 O at 1.70–2.26 Å
Si: neighbours 4 O at 1.56–1.73 Å
S: neighbours 4 O at 1.44–1.51 Å
O: neighbours 0 to 1 Si at 1.56–1.73 Å, 0 to 2 Y at 2.05–2.99 Å, 0 to 1 Na at 2.22–2.99 Å, 0 to 1 Ti at 1.70–2.26 Å, 0 to 1 S at 1.44–1.51 Å
Volume 997.2 Å³ per formula unit, formation energy -3963 kcal/mol